# Crystal structure (calculated, ±0.7 kcal/mol per atom)

### Cd2TbF8
Space group I-4 (No. 82), 22 atoms in the conventional cell
Cell: a = 5.144 Å, c = 11.218 Å
Tb ×2; neighbours 8 F at 2.08–2.28 Å
Cd ×4; neighbours 6 F at 2.15–2.32 Å
F ×8; neighbours 1 Tb at 2.08 Å, 1 Cd at 2.15 Å
F ×8; neighbours 2 Cd at 2.23–2.32 Å, 1 Tb at 2.28 Å
Volume 148.4 Å³ per formula unit, formation energy -763 kcal/mol

# Crystal structure (±3 kJ/mol per atom)

### CdTbF6
Space group P4_2/m (No. 84), 16 atoms in the conventional cell
Cell: a = 5.155 Å, c = 7.680 Å
Tb ×2 at 0.0000 0.0000 0.7500; neighbours 8 F at 2.07–2.29 Å
Cd ×2 at 0.5000 0.5000 0.5000; neighbours 6 F at 2.18–2.41 Å
F ×4 at 0.1458 0.8060 0.5000; neighbours 2 Tb at 2.29 Å, 1 Cd at 2.41 Å
F ×8 at 0.6894 0.7690 0.3220; neighbours 1 Tb at 2.07 Å, 1 Cd at 2.18 Å
Volume 102.0 Å³ per formula unit, formation energy -2488 kJ/mol